Relaxed crystal structures (calculated, ±0.03 eV/atom)

### Li4V3P8O29
Space group P1 (No. 1), 88 atoms in the conventional cell
Cell: a = 9.474 Å, b = 9.523 Å, c = 14.303 Å, α = 88.23 °, β = 87.01 °, γ = 60.40 °
Li: neighbours 4 O at 1.87–2.41 Å
V: neighbours 6 O at 1.73–2.02 Å
P: neighbours 4 O at 1.46–1.63 Å
O: neighbours 1 to 2 P at 1.46–1.63 Å, 0 to 3 Li at 1.87–2.41 Å, 0 to 1 V at 1.73–2.02 Å
Volume 560.3 Å³ per formula unit, formation energy -2.421 eV/atom

### Li6V3P8O29
Space group P1 (No. 1), 92 atoms in the conventional cell
Cell: a = 9.604 Å, b = 9.608 Å, c = 13.816 Å, α = 89.75 °, β = 89.69 °, γ = 60.10 °
Li: neighbours 4 O at 1.81–2.30 Å
V: neighbours 6 O at 1.76–2.03 Å
P: neighbours 4 O at 1.46–1.60 Å
O: neighbours 1 to 2 P at 1.46–1.60 Å, 0 to 2 Li at 1.81–2.30 Å, 0 to 1 V at 1.76–2.03 Å
Volume 552.6 Å³ per formula unit, formation energy -2.532 eV/atom

### Li4V5P6O22
Space group P2_1/c (No. 14), 74 atoms in the conventional cell
Cell: a = 12.498 Å, b = 6.535 Å, c = 10.612 Å, β = 103.71 °
Li ×4 at 0.3144 0.1373 0.9486; neighbours 4 O at 1.95–2.33 Å
Li ×4 at 0.1571 0.5294 0.6177; neighbours 4 O at 2.06–2.25 Å
V ×2 at 0.5000 0.5000 0.0000; neighbours 6 O at 2.03–2.19 Å
V ×4 at 0.3656 0.7557 0.7152; neighbours 6 O at 2.10–2.17 Å, 1 V at 2.86 Å
V ×4 at 0.1654 0.9777 0.6981; neighbours 6 O at 2.12–2.21 Å, 1 V at 2.86 Å
P ×4 at 0.4091 0.2595 0.7241; neighbours 4 O at 1.53 Å
P ×4 at 0.2333 0.5943 0.9293; neighbours 4 O at 1.51–1.59 Å
P ×4 at 0.0810 0.2660 0.9235; neighbours 4 O at 1.50–1.62 Å
O ×4 at 0.4893 0.2187 0.6364; neighbours 1 P at 1.54 Å, 2 V at 2.06–2.11 Å
O ×4 at 0.4923 0.2925 0.8553; neighbours 1 P at 1.54 Å, 2 V at 2.03–2.10 Å
O ×4 at 0.3361 0.4409 0.6676; neighbours 1 P at 1.53 Å, 1 V at 2.13 Å, 2 Li at 2.25–2.33 Å
O ×4 at 0.3365 0.0774 0.7446; neighbours 1 P at 1.54 Å, 2 V at 2.17 Å, 1 Li at 2.28 Å
O ×4 at 0.3233 0.4359 0.9536; neighbours 1 P at 1.51 Å, 1 Li at 1.95 Å, 1 V at 2.19 Å
O ×4 at 0.2260 0.7959 0.5543; neighbours 1 P at 1.53 Å, 1 Li at 2.12 Å, 2 V at 2.15–2.21 Å
O ×4 at 0.2438 0.7400 0.8219; neighbours 1 P at 1.51 Å, 2 V at 2.10 Å
O ×4 at 0.1096 0.2322 0.5711; neighbours 1 P at 1.52 Å, 1 Li at 2.06 Å, 1 V at 2.15 Å
O ×4 at 0.1510 0.1057 0.8773; neighbours 1 P at 1.52 Å, 1 Li at 2.01 Å, 1 V at 2.12 Å
O ×4 at 0.1181 0.4848 0.8761; neighbours 2 P at 1.59–1.62 Å
O ×4 at 0.0397 0.7531 0.6394; neighbours 1 P at 1.50 Å, 1 Li at 2.12 Å, 1 V at 2.13 Å
Volume 421.0 Å³ per formula unit, formation energy -2.510 eV/atom

### Li6V3P8O29
Space group P1 (No. 1), 92 atoms in the conventional cell
Cell: a = 9.562 Å, b = 9.592 Å, c = 13.850 Å, α = 90.42 °, β = 90.38 °, γ = 119.88 °
Li: neighbours 3 to 5 O at 1.81–2.44 Å
V: neighbours 6 O at 1.78–2.02 Å
P: neighbours 4 O at 1.47–1.61 Å
O: neighbours 1 to 2 P at 1.47–1.61 Å, 0 to 3 Li at 1.81–2.44 Å, 0 to 1 V at 1.78–2.02 Å
Volume 550.6 Å³ per formula unit, formation energy -2.532 eV/atom